Relaxed crystal structure (calculated, ±0.7 kcal/mol per atom)

### AgTaWO7
Space group Cc (No. 9), 40 atoms in the conventional cell
Cell: a = 10.142 Å, b = 10.449 Å, c = 7.244 Å, β = 133.94 °
Ta ×4 at 0.7493 0.2550 0.5192
Ag ×4 at 0.5319 0.4975 0.0588
W ×4 at 0.0070 0.5221 0.9810
O ×4 at 0.5124 0.5778 0.2874
O ×4 at 0.4992 0.9414 0.2348
O ×4 at 0.9919 0.8138 0.2274
O ×4 at 0.6816 0.1277 0.2331
O ×4 at 0.7961 0.6141 0.2362
O ×4 at 0.6687 0.1216 0.6005
O ×4 at 0.8120 0.6218 0.8717
Volume 138.2 Å³ per formula unit, formation energy -413 kcal/mol